# Relaxed crystal structures (calculated, ±5 kJ/mol per atom)

NiH12N6O4
Space group C2/m (No. 12), 46 atoms in the conventional cell
Cell: a = 10.592 Å, b = 6.709 Å, c = 5.825 Å, β = 114.57 °
Ni ×2 at 0.0000 0.0000 0.0000; neighbours 4 N at 2.10 Å
H ×8 at 0.8927 0.1727 0.5461; neighbours 1 N at 1.02 Å
H ×8 at 0.8626 0.3152 0.7452; neighbours 1 N at 1.02 Å
H ×8 at 0.0160 0.3157 0.7420; neighbours 1 N at 1.02 Å
N ×4 at 0.2996 0.5000 0.0065; neighbours 2 O at 1.24–1.26 Å
N ×8 at 0.9353 0.2258 0.7258; neighbours 3 H at 1.02 Å, 1 Ni at 2.10 Å
O ×4 at 0.1922 0.5000 0.8076; neighbours 1 N at 1.24 Å
O ×4 at 0.2856 0.5000 0.2105; neighbours 1 N at 1.26 Å
Volume 188.2 Å³ per formula unit, formation energy -915 kJ/mol

Na2WO6
Space group P1 (No. 1), 72 atoms in the conventional cell
Cell: a = 7.184 Å, b = 11.421 Å, c = 14.147 Å, α = 90.56 °, β = 99.53 °, γ = 90.18 °
Na: neighbours 5 to 6 O at 2.25–3.03 Å
W: neighbours 4 O at 1.77–1.79 Å
O: neighbours 0 to 1 W at 1.77–1.79 Å, 0 to 3 Na at 2.25–3.03 Å, 0 to 1 O at 1.20 Å
Volume 143.1 Å³ per formula unit, formation energy -1518 kJ/mol

HgV2P4O14
Space group P-1 (No. 2), 21 atoms in the conventional cell
Cell: a = 4.828 Å, b = 6.874 Å, c = 8.054 Å, α = 92.96 °, β = 93.12 °, γ = 106.32 °
V ×1 at 0.5000 0.5000 0.5000; neighbours 6 O at 1.93–2.10 Å
V ×1 at 0.0000 0.0000 0.0000; neighbours 6 O at 1.94–2.01 Å
Hg ×1 at 0.0000 0.0000 0.5000; neighbours 2 O at 2.07 Å
P ×2 at 0.0311 0.6418 0.2580; neighbours 4 O at 1.48–1.59 Å
P ×2 at 0.6193 0.2428 0.1925; neighbours 4 O at 1.49–1.61 Å
O ×2 at 0.7933 0.4701 0.1527; neighbours 2 P at 1.57–1.61 Å
O ×2 at 0.5268 0.2567 0.3708; neighbours 1 P at 1.53 Å, 1 V at 1.96 Å
O ×2 at 0.2706 0.5580 0.3155; neighbours 1 P at 1.49 Å, 1 V at 1.93 Å
O ×2 at 0.8706 0.6979 0.4121; neighbours 1 P at 1.59 Å, 1 Hg at 2.07 Å, 1 V at 2.10 Å
O ×2 at 0.1723 0.8863 0.8101; neighbours 1 P at 1.52 Å, 1 V at 2.01 Å
O ×2 at 0.8746 0.1781 0.8403; neighbours 1 P at 1.48 Å, 1 V at 2.00 Å
O ×2 at 0.6236 0.8072 0.9399; neighbours 1 P at 1.49 Å, 1 V at 1.94 Å
Volume 255.5 Å³ per formula unit, formation energy -4831 kJ/mol

La2CuSi3
Space group P-6m2 (No. 187), 6 atoms in the conventional cell
Cell: a = 4.129 Å, c = 8.542 Å
La ×2 at 0.6667 0.3333 0.7472; neighbours 9 Si at 3.18–3.22 Å, 3 Cu at 3.18 Å, 8 La at 4.13–4.32 Å
Cu ×1 at 0.0000 0.0000 0.5000; neighbours 3 Si at 2.38 Å, 6 La at 3.18 Å
Si ×1 at 0.0000 0.0000 0.0000; neighbours 3 Si at 2.38 Å, 6 La at 3.22 Å
Si ×1 at 0.3333 0.6667 0.5000; neighbours 3 Cu at 2.38 Å, 6 La at 3.18 Å
Si ×1 at 0.3333 0.6667 0.0000; neighbours 3 Si at 2.38 Å, 6 La at 3.22 Å
Volume 126.1 Å³ per formula unit, formation energy -400 kJ/mol


# Relaxed crystal structures (±0.05 eV/atom)

### TiRuSb
Space group F-43m (No. 216), 12 atoms in the conventional cell
Cell: a = 6.099 Å
Ti ×4 at 0.2500 0.2500 0.2500
Sb ×4 at 0.2500 0.7500 0.2500
Ru ×4 at 0.5000 0.5000 0.5000
Volume 56.7 Å³ per formula unit, formation energy -0.473 eV/atom

---

### Sr2V2O7
Space group P4_1 (No. 76), 88 atoms in the conventional cell
Cell: a = 7.013 Å, c = 25.514 Å
Sr ×4 at 0.7149 0.5869 0.3924
Sr ×4 at 0.3316 0.9927 0.4023
Sr ×4 at 0.8126 0.4413 0.0028
Sr ×4 at 0.2155 0.8140 0.9990
V ×4 at 0.9362 0.7933 0.6162
V ×4 at 0.3243 0.2773 0.0166
V ×4 at 0.7290 0.8984 0.0300
V ×4 at 0.1927 0.4597 0.3774
O ×4 at 0.1880 0.4537 0.9902
O ×4 at 0.3017 0.2870 0.3438
O ×4 at 0.8168 0.0804 0.9947
O ×4 at 0.7517 0.0918 0.7993
O ×4 at 0.8976 0.3712 0.0979
O ×4 at 0.8808 0.1866 0.3079
O ×4 at 0.3624 0.9379 0.1755
O ×4 at 0.7777 0.6778 0.6547
O ×4 at 0.0363 0.0491 0.8989
O ×4 at 0.6141 0.6521 0.1570
O ×4 at 0.0250 0.5890 0.3362
O ×4 at 0.1405 0.6057 0.7162
O ×4 at 0.4085 0.2340 0.4903
O ×4 at 0.4890 0.6307 0.5485
Volume 156.8 Å³ per formula unit, formation energy -2.958 eV/atom

---

### LiAuH12C4S4O12
Space group I-4 (No. 82), 68 atoms in the conventional cell
Cell: a = 9.311 Å, c = 9.174 Å
Li ×2 at 0.0000 0.5000 0.7500
H ×8 at 0.5821 0.7270 0.6758
H ×8 at 0.6175 0.8836 0.5673
H ×8 at 0.6223 0.7097 0.4849
Au ×2 at 0.0000 0.0000 0.5000
C ×8 at 0.6420 0.7706 0.5840
S ×8 at 0.8244 0.7585 0.6272
O ×8 at 0.9020 0.8116 0.4886
O ×8 at 0.8566 0.8523 0.7468
O ×8 at 0.8602 0.6087 0.6427
Volume 397.7 Å³ per formula unit, formation energy -0.814 eV/atom

---

### Be17Nb2
Space group R-3m (No. 166), 57 atoms in the conventional cell
Cell: a = 7.363 Å, c = 10.693 Å
Be ×6 at 0.3333 0.6667 0.0676
Be ×9 at 0.5000 0.0000 0.0000
Be ×18 at 0.6278 0.9612 0.1667
Be ×18 at 0.1639 0.8361 0.9889
Nb ×6 at 0.3333 0.6667 0.8270
Volume 167.4 Å³ per formula unit, formation energy -0.195 eV/atom

---

### ZrNiSn
Space group F-43m (No. 216), 12 atoms in the conventional cell
Cell: a = 6.302 Å
Zr ×4 at 0.7500 0.7500 0.7500
Ni ×4 at 0.2500 0.7500 0.7500
Sn ×4 at 0.0000 0.5000 0.0000
Volume 62.6 Å³ per formula unit, formation energy 0.006 eV/atom

---

### Na2Ta2Si3O12
Space group C2/c (No. 15), 76 atoms in the conventional cell
Cell: a = 15.381 Å, b = 8.825 Å, c = 8.908 Å, β = 124.43 °
Na ×4 at 0.0000 0.6094 0.2500
Na ×4 at 0.2500 0.2500 0.0000
Ta ×8 at 0.1060 0.2466 0.5676
Si ×8 at 0.1419 0.3899 0.2394
Si ×4 at 0.0000 0.9576 0.2500
O ×8 at 0.1262 0.3548 0.4023
O ×8 at 0.0619 0.0660 0.4275
O ×8 at 0.9601 0.3268 0.4496
O ×8 at 0.7537 0.6868 0.7275
O ×8 at 0.0847 0.1509 0.7499
O ×8 at 0.1478 0.4274 0.7349
Volume 249.3 Å³ per formula unit, formation energy -3.019 eV/atom